Relaxed crystal structures (computed, from a machine-learned potential, ±0.05 eV/atom)

MnGa
Space group P-6m2 (No. 187), 2 atoms in the conventional cell
Cell: a = 2.828 Å, c = 4.165 Å
Mn ×1 at 0.3333 0.6667 0.5000; neighbours 6 Ga at 2.65 Å, 6 Mn at 2.83 Å
Ga ×1 at 0.6667 0.3333 0.0000; neighbours 6 Mn at 2.65 Å, 6 Ga at 2.83 Å
Volume 28.9 Å³ per formula unit, formation energy -0.130 eV/atom
Same arrangement of atoms: CrRh, YZr, ScHf, LiPd

InCl2
Space group Pnna (No. 52), 24 atoms in the conventional cell
Cell: a = 7.653 Å, b = 9.741 Å, c = 9.748 Å
In ×4 at 0.2500 0.0000 0.6879; neighbours 4 Cl at 2.36 Å
In ×4 at 0.6878 0.2500 0.7500; neighbours 8 Cl at 3.18–3.35 Å
Cl ×8 at 0.0030 0.0502 0.8237; neighbours 3 In at 2.36–3.35 Å
Cl ×8 at 0.3447 0.1864 0.5514; neighbours 3 In at 2.37–3.32 Å
Volume 90.8 Å³ per formula unit, formation energy -1.212 eV/atom

Li2Fe2S3O12
Space group Pbca (No. 61), 152 atoms in the conventional cell
Cell: a = 8.589 Å, b = 8.653 Å, c = 23.795 Å
Li ×8 at 0.5352 0.6193 0.7901; neighbours 4 O at 1.92–1.96 Å
Li ×8 at 0.6427 0.9331 0.5096; neighbours 4 O at 1.92–2.01 Å
Fe ×8 at 0.5019 0.3990 0.5630; neighbours 6 O at 2.04–2.22 Å
Fe ×8 at 0.4998 0.7951 0.6788; neighbours 6 O at 2.04–2.15 Å
S ×8 at 0.6441 0.9444 0.8001; neighbours 4 O at 1.45–1.48 Å
S ×8 at 0.6493 0.2525 0.9467; neighbours 4 O at 1.45–1.51 Å
S ×8 at 0.6970 0.0936 0.6155; neighbours 4 O at 1.45–1.48 Å
O ×8 at 0.5636 0.3907 0.9633; neighbours 1 S at 1.46 Å, 2 Li at 1.92–2.00 Å
O ×8 at 0.5823 0.0926 0.7792; neighbours 1 S at 1.47 Å, 1 Li at 1.95 Å, 1 Fe at 2.14 Å
O ×8 at 0.5816 0.1112 0.9745; neighbours 1 S at 1.51 Å, 2 Fe at 2.16–2.22 Å
O ×8 at 0.5869 0.9101 0.8560; neighbours 1 S at 1.45 Å, 1 Fe at 2.07 Å
O ×8 at 0.5934 0.1868 0.5808; neighbours 1 S at 1.46 Å, 1 Fe at 2.04 Å
O ×8 at 0.5934 0.8192 0.7618; neighbours 1 S at 1.48 Å, 1 Li at 1.92 Å, 1 Fe at 2.14 Å
O ×8 at 0.6033 0.0109 0.6579; neighbours 1 S at 1.48 Å, 1 Li at 1.96 Å, 1 Fe at 2.13 Å
O ×8 at 0.6458 0.2291 0.8865; neighbours 1 S at 1.45 Å, 1 Fe at 2.07 Å
O ×8 at 0.6840 0.4525 0.7991; neighbours 1 S at 1.48 Å, 1 Li at 1.94 Å, 1 Fe at 2.15 Å
O ×8 at 0.6871 0.6867 0.6443; neighbours 1 S at 1.45 Å, 1 Fe at 2.04 Å
O ×8 at 0.6888 0.7633 0.9675; neighbours 1 S at 1.48 Å, 1 Li at 2.01 Å, 1 Fe at 2.14 Å
O ×8 at 0.7272 0.0190 0.0773; neighbours 1 S at 1.48 Å, 1 Li at 2.00 Å, 1 Fe at 2.09 Å
Volume 221.1 Å³ per formula unit, formation energy -1.817 eV/atom

LiCrB2O5
Space group P2_1/c (No. 14), 36 atoms in the conventional cell
Cell: a = 6.825 Å, b = 9.428 Å, c = 5.430 Å, β = 107.78 °
Li ×4 at 0.2034 0.5473 0.1807; neighbours 5 O at 2.02–2.33 Å
Cr ×4 at 0.2473 0.1737 0.2968; neighbours 6 O at 1.93–2.03 Å
B ×4 at 0.0943 0.8838 0.1555; neighbours 3 O at 1.36–1.39 Å
B ×4 at 0.4543 0.9203 0.2114; neighbours 3 O at 1.34–1.40 Å
O ×4 at 0.0701 0.2947 0.4381; neighbours 1 B at 1.37 Å, 2 Cr at 1.98 Å
O ×4 at 0.0856 0.9990 0.3013; neighbours 1 B at 1.36 Å, 1 Cr at 1.99 Å, 2 Li at 2.02–2.06 Å
O ×4 at 0.2696 0.8497 0.0890; neighbours 2 B at 1.39 Å, 1 Li at 2.33 Å
O ×4 at 0.3696 0.3431 0.1855; neighbours 1 B at 1.37 Å, 2 Cr at 1.98–2.03 Å, 1 Li at 2.23 Å
O ×4 at 0.4660 0.0622 0.2363; neighbours 1 B at 1.34 Å, 1 Cr at 1.93 Å, 1 Li at 2.17 Å
Volume 83.2 Å³ per formula unit, formation energy -2.560 eV/atom